# Reactions of solids, 0 K (computed, machine-learned potential)

Rb2O + 3 MnO = Rb2Mn3O4
Formation energies (kJ/mol): Rb2O -324; MnO -394; Rb2Mn3O4 -1588.
ΔE = 1×(-1588) − 1×(-324) − 3×(-394) = -82 ± 14 kJ/mol

Ta2O5 + 3 MnO = Mn3Ta2O8
Formation energies (kJ/mol): Ta2O5 -2072; MnO -394; Mn3Ta2O8 -3316.
ΔE = 1×(-3316) − 1×(-2072) − 3×(-394) = -62 ± 20 kJ/mol

3 MnTe + MgTe = MgMn3Te4
Formation energies (kJ/mol): MnTe -114; MgTe -208; MgMn3Te4 -544.
ΔE = 1×(-544) − 3×(-114) − 1×(-208) = 6 ± 20 kJ/mol